## Crystal structures (computed, ±1.2 kcal/mol per atom)

### KEuHfTiO6
Space group F-43m (No. 216), 40 atoms in the conventional cell
Cell: a = 7.935 Å
K ×4; neighbours 12 O at 2.81 Å
Eu ×4; neighbours 12 O at 2.81 Å
Hf ×4; neighbours 6 O at 2.04 Å
Ti ×4; neighbours 6 O at 1.93 Å
O ×24; neighbours 1 Ti at 1.93 Å, 1 Hf at 2.04 Å, 2 K at 2.81 Å, 2 Eu at 2.81 Å
Volume 124.9 Å³ per formula unit, formation energy -739 kcal/mol

---

### CsSrCl3
Space group P4/mbm (No. 127), 10 atoms in the conventional cell
Cell: a = 7.746 Å, c = 5.712 Å
Cs ×2; neighbours 12 Cl at 3.49–4.49 Å
Sr ×2; neighbours 6 Cl at 2.83–2.86 Å
Cl ×2; neighbours 2 Sr at 2.86 Å, 4 Cs at 3.87 Å
Cl ×4; neighbours 2 Sr at 2.83 Å, 4 Cs at 3.49–4.49 Å
Volume 171.4 Å³ per formula unit, formation energy -307 kcal/mol

---

### Mg6VCo
Space group Amm2 (No. 38), 16 atoms in the conventional cell
Cell: a = 4.714 Å, b = 5.919 Å, c = 10.810 Å
Mg ×4; neighbours 2 Co at 2.77–3.39 Å, 8 Mg at 2.84–3.11 Å, 2 V at 2.99 Å
Mg ×2; neighbours 10 Mg at 2.92–3.11 Å, 2 Co at 2.97 Å
Mg ×4; neighbours 8 Mg at 2.85–3.12 Å, 2 V at 2.86–3.31 Å, 2 Co at 3.03 Å
Mg ×2; neighbours 10 Mg at 2.92–3.12 Å, 2 V at 2.97 Å
V ×2; neighbours 2 Co at 2.65 Å, 10 Mg at 2.86–3.31 Å
Co ×2; neighbours 2 V at 2.65 Å, 10 Mg at 2.77–3.39 Å
Volume 150.8 Å³ per formula unit, formation energy 42 kcal/mol

---

### ZnH4P2O4
Space group Pmma (No. 51), 22 atoms in the conventional cell
Cell: a = 6.406 Å, b = 5.342 Å, c = 7.271 Å
Zn ×2; neighbours 6 O at 2.01–2.14 Å
P ×2; neighbours 2 H at 1.40 Å, 2 O at 1.52 Å
P ×2; neighbours 2 H at 1.40 Å, 2 O at 1.51 Å
H ×4; neighbours 1 P at 1.40 Å
H ×4; neighbours 1 P at 1.40 Å
O ×4; neighbours 1 P at 1.52 Å, 2 Zn at 2.14 Å
O ×4; neighbours 1 P at 1.51 Å, 1 Zn at 2.01 Å
Volume 124.4 Å³ per formula unit, formation energy -329 kcal/mol

---

### LiNiSbO4
Space group Imma (No. 74), 28 atoms in the conventional cell
Cell: a = 5.939 Å, b = 6.103 Å, c = 8.499 Å
Li ×4; neighbours 4 O at 1.98–2.04 Å
Ni ×4; neighbours 6 O at 2.06–2.11 Å
Sb ×4; neighbours 6 O at 1.93–2.03 Å
O ×8; neighbours 2 Sb at 2.03 Å, 1 Li at 2.04 Å, 1 Ni at 2.11 Å
O ×8; neighbours 1 Sb at 1.93 Å, 1 Li at 1.98 Å, 2 Ni at 2.06 Å
Volume 77.0 Å³ per formula unit, formation energy -283 kcal/mol

---

### SrZrS3
Space group Pnma (No. 62), 20 atoms in the conventional cell
Cell: a = 7.100 Å, b = 9.729 Å, c = 6.699 Å
Sr ×4; neighbours 8 S at 2.94–3.36 Å
Zr ×4; neighbours 6 S at 2.52–2.56 Å
S ×4; neighbours 2 Zr at 2.52 Å, 2 Sr at 2.94 Å
S ×8; neighbours 2 Zr at 2.54 Å, 3 Sr at 2.97–3.36 Å
Volume 115.7 Å³ per formula unit, formation energy -238 kcal/mol